# Crystal structure (computed, from a machine-learned potential, ±0.03 eV/atom)

SbNS2Cl8
Space group P2_1/c (No. 14), 48 atoms in the conventional cell
Cell: a = 7.227 Å, b = 11.163 Å, c = 15.691 Å, β = 99.30 °
Sb ×4 at 0.7502 0.7990 0.8465
S ×4 at 0.3050 0.7213 0.9787
S ×4 at 0.7840 0.2109 0.8500
N ×4 at 0.7299 0.2089 0.9408
Cl ×4 at 0.5197 0.8544 0.3225
Cl ×4 at 0.0274 0.3426 0.1892
Cl ×4 at 0.7340 0.4548 0.0056
Cl ×4 at 0.4734 0.4368 0.6182
Cl ×4 at 0.8238 0.3784 0.8132
Cl ×4 at 0.0103 0.0560 0.1244
Cl ×4 at 0.6827 0.6441 0.1999
Cl ×4 at 0.8148 0.7624 0.4941
Volume 312.3 Å³ per formula unit, formation energy -0.453 eV/atom

# Crystal structures (±0.7 kcal/mol per atom)

### SbNSCl5
Space group I-42d (No. 122), 128 atoms in the conventional cell
Cell: a = 14.773 Å, c = 15.150 Å
Sb ×8; neighbours 1 N at 2.23 Å, 5 Cl at 2.33–2.35 Å
Sb ×8; neighbours 1 N at 2.25 Å, 5 Cl at 2.32–2.35 Å
S ×16; neighbours 2 N at 1.64 Å, 1 S at 2.44 Å
N ×8; neighbours 2 S at 1.64 Å, 1 Sb at 2.23 Å
N ×8; neighbours 2 S at 1.64 Å, 1 Sb at 2.25 Å
Cl ×16; neighbours 1 Sb at 2.35 Å
Cl ×8; neighbours 1 Sb at 2.32 Å
Cl ×16; neighbours 1 Sb at 2.34 Å
Cl ×16; neighbours 1 Sb at 2.33 Å
Cl ×16; neighbours 1 Sb at 2.35 Å
Cl ×8; neighbours 1 Sb at 2.33 Å
Volume 206.7 Å³ per formula unit, formation energy -85 kcal/mol

### N2SeS2Cl2
Space group P2_1/c (No. 14), 56 atoms in the conventional cell
Cell: a = 10.279 Å, b = 9.134 Å, c = 13.378 Å, β = 105.89 °
Se ×4; neighbours 1 N at 1.78 Å, 1 S at 2.28 Å, 2 Cl at 2.43–2.46 Å
Se ×4; neighbours 1 N at 1.78 Å, 1 Cl at 2.25 Å, 1 S at 2.26 Å
S ×4; neighbours 2 N at 1.56 Å
S ×4; neighbours 2 N at 1.55–1.58 Å
S ×4; neighbours 1 N at 1.62 Å, 1 Se at 2.28 Å
S ×4; neighbours 1 N at 1.63 Å, 1 Se at 2.26 Å
N ×4; neighbours 1 S at 1.57 Å, 1 Se at 1.78 Å
N ×4; neighbours 2 S at 1.56–1.63 Å
N ×4; neighbours 1 S at 1.58 Å, 1 Se at 1.78 Å
N ×4; neighbours 2 S at 1.55–1.62 Å
Cl ×4
Cl ×4; neighbours 1 Se at 2.25 Å
Cl ×4; neighbours 1 Se at 2.43 Å
Cl ×4; neighbours 1 Se at 2.46 Å
Volume 151.0 Å³ per formula unit, formation energy 39 kcal/mol

### N2Se2SCl2
Space group Pbca (No. 61), 56 atoms in the conventional cell
Cell: a = 7.135 Å, b = 16.437 Å, c = 10.411 Å
Se ×8; neighbours 1 N at 1.79 Å, 1 Se at 2.39 Å
Se ×8; neighbours 1 N at 1.79 Å, 2 Cl at 2.36–2.59 Å, 1 Se at 2.39 Å
S ×8; neighbours 2 N at 1.54–1.58 Å
N ×8; neighbours 1 S at 1.58 Å, 1 Se at 1.79 Å
N ×8; neighbours 1 S at 1.54 Å, 1 Se at 1.79 Å
Cl ×8; neighbours 1 Se at 2.59 Å
Cl ×8; neighbours 1 Se at 2.36 Å
Volume 152.6 Å³ per formula unit, formation energy 41 kcal/mol